## Crystal structure (computed, ±0.05 eV per atom)

TmRh
Space group Pm-3m (No. 221), 2 atoms in the conventional cell
Cell: a = 3.344 Å
Tm ×1 at 0.0000 0.0000 0.0000; neighbours 8 Rh at 2.90 Å, 18 Tm at 3.34–4.73 Å
Rh ×1 at 0.5000 0.5000 0.5000; neighbours 8 Tm at 2.90 Å, 6 Rh at 3.34 Å
Volume 37.4 Å³ per formula unit, formation energy -1.87 eV per formula unit

---

## Crystal structure (±0.03 eV/atom)

### Ba2MgTbSbO6
Space group P1 (No. 1), 11 atoms in the conventional cell
Cell: a = 5.940 Å, b = 5.981 Å, c = 6.921 Å, α = 66.19 °, β = 65.55 °, γ = 61.45 °
Ba ×1; neighbours 7 O at 2.52–3.32 Å
Ba ×1; neighbours 8 O at 2.71–3.27 Å
Tb ×1; neighbours 6 O at 2.17–2.51 Å
Mg ×1; neighbours 4 O at 1.92–2.09 Å
Sb ×1; neighbours 3 O at 1.93–1.97 Å
O ×1; neighbours 1 Mg at 1.93 Å, 1 Tb at 2.21 Å, 3 Ba at 2.52–3.14 Å
O ×1; neighbours 1 Sb at 1.96 Å, 1 Mg at 2.09 Å, 1 Tb at 2.51 Å, 2 Ba at 2.73–2.86 Å
O ×1; neighbours 1 Mg at 1.95 Å, 1 Tb at 2.24 Å, 3 Ba at 2.71–3.27 Å
O ×1; neighbours 1 Sb at 1.93 Å, 1 Tb at 2.46 Å, 2 Ba at 2.75–2.93 Å
O ×1; neighbours 1 Sb at 1.97 Å, 1 Tb at 2.44 Å, 3 Ba at 2.72–3.32 Å
O ×1; neighbours 1 Mg at 1.92 Å, 1 Tb at 2.17 Å, 2 Ba at 2.75 Å
Volume 190.0 Å³ per formula unit, formation energy -2.811 eV/atom